SrBeT2O5 in Pna2_1 (No. 33): T = La, Nd, Sm, Eu and Gd (computed, machine-learned potential, ±0.03 eV/atom)

{"compound": "SrBeLa2O5", "a (Å)": "9.663", "b (Å)": "6.629", "c (Å)": "7.352", "volume per formula unit (Å³)": "117.7", "energy of formation (eV/atom)": "-3.490"}
{"compound": "SrBeNd2O5", "a (Å)": "9.493", "b (Å)": "6.508", "c (Å)": "7.219", "volume per formula unit (Å³)": "111.5", "energy of formation (eV/atom)": "-3.486"}
{"compound": "SrBeSm2O5", "a (Å)": "9.425", "b (Å)": "6.461", "c (Å)": "7.152", "volume per formula unit (Å³)": "108.9", "energy of formation (eV/atom)": "-3.482"}
{"compound": "SrBeEu2O5", "a (Å)": "9.406", "b (Å)": "6.444", "c (Å)": "7.128", "volume per formula unit (Å³)": "108.0", "energy of formation (eV/atom)": "-3.287"}
{"compound": "SrBeGd2O5", "a (Å)": "9.369", "b (Å)": "6.420", "c (Å)": "7.106", "volume per formula unit (Å³)": "106.9", "energy of formation (eV/atom)": "-3.495"}